## Relaxed crystal structures (calculated, ±0.03 eV per atom)

ClF5
Space group Cmc2_1 (No. 36), 24 atoms in the conventional cell
Cell: a = 6.113 Å, b = 7.123 Å, c = 7.655 Å
Cl ×4 at 0.0000 0.3163 0.8103; neighbours 5 F at 1.59–1.68 Å
F ×8 at 0.7715 0.8030 0.8202; neighbours 1 Cl at 1.66 Å
F ×4 at 0.0000 0.1501 0.6592; neighbours 1 Cl at 1.66 Å
F ×4 at 0.0000 0.1503 0.9487; neighbours 1 Cl at 1.59 Å
F ×4 at 0.0000 0.4588 0.9853; neighbours 1 Cl at 1.68 Å
Volume 83.3 Å³ per formula unit, formation energy -2.92 eV per formula unit

ClF
Space group P2_1/c (No. 14), 8 atoms in the conventional cell
Cell: a = 6.344 Å, b = 4.169 Å, c = 6.283 Å, β = 104.03 °
Cl ×4 at 0.3210 0.5170 0.2036; neighbours 1 F at 1.63 Å
F ×4 at 0.1211 0.7740 0.1495; neighbours 1 Cl at 1.63 Å
Volume 40.3 Å³ per formula unit, formation energy -0.80 eV per formula unit

FeTe3S3Cl3O9F18
Space group P2_1/c (No. 14), 148 atoms in the conventional cell
Cell: a = 9.434 Å, b = 15.428 Å, c = 17.891 Å, β = 112.46 °
Fe ×4 at 0.2410 0.8465 0.7411; neighbours 6 O at 1.87–2.18 Å
Te ×4 at 0.2948 0.9809 0.6026; neighbours 1 O at 1.82 Å, 5 F at 1.83 Å
Te ×4 at 0.1442 0.0173 0.8358; neighbours 1 O at 1.82 Å, 5 F at 1.83–1.85 Å
Te ×4 at 0.6323 0.8607 0.8559; neighbours 1 O at 1.82 Å, 5 F at 1.84 Å
S ×4 at 0.8771 0.8208 0.6165; neighbours 2 O at 1.40–1.43 Å, 1 F at 1.53 Å, 1 Cl at 1.95 Å
S ×4 at 0.2309 0.7021 0.8845; neighbours 2 O at 1.40–1.43 Å, 1 F at 1.53 Å, 1 Cl at 1.95 Å
S ×4 at 0.2991 0.6686 0.6421; neighbours 2 O at 1.40–1.43 Å, 1 F at 1.53 Å, 1 Cl at 1.94 Å
Cl ×4 at 0.6921 0.7733 0.6242; neighbours 1 S at 1.95 Å
Cl ×4 at 0.0134 0.7018 0.8652; neighbours 1 S at 1.95 Å
Cl ×4 at 0.1642 0.6159 0.5412; neighbours 1 S at 1.94 Å
O ×4 at 0.1893 0.9277 0.6565; neighbours 1 Te at 1.82 Å, 1 Fe at 1.88 Å
O ×4 at 0.2193 0.9113 0.8256; neighbours 1 Te at 1.82 Å, 1 Fe at 1.89 Å
O ×4 at 0.4535 0.8379 0.7715; neighbours 1 Te at 1.82 Å, 1 Fe at 1.87 Å
O ×4 at 0.9963 0.8166 0.6955; neighbours 1 S at 1.43 Å, 1 Fe at 2.18 Å
O ×4 at 0.8999 0.7899 0.5482; neighbours 1 S at 1.40 Å
O ×4 at 0.2491 0.7321 0.8131; neighbours 1 S at 1.43 Å, 1 Fe at 2.17 Å
O ×4 at 0.3177 0.7363 0.9609; neighbours 1 S at 1.40 Å
O ×4 at 0.2231 0.7437 0.6549; neighbours 1 S at 1.43 Å, 1 Fe at 2.17 Å
O ×4 at 0.4514 0.6722 0.6480; neighbours 1 S at 1.40 Å
F ×4 at 0.8310 0.9162 0.6030; neighbours 1 S at 1.53 Å
F ×4 at 0.2621 0.6050 0.8852; neighbours 1 S at 1.53 Å
F ×4 at 0.2878 0.6008 0.7019; neighbours 1 S at 1.53 Å
F ×4 at 0.1896 0.0826 0.5936; neighbours 1 Te at 1.83 Å
F ×4 at 0.4483 0.0206 0.6949; neighbours 1 Te at 1.84 Å
F ×4 at 0.4098 0.8844 0.6029; neighbours 1 Te at 1.84 Å
F ×4 at 0.1529 0.9467 0.5038; neighbours 1 Te at 1.84 Å
F ×4 at 0.3974 0.0352 0.5467; neighbours 1 Te at 1.84 Å
F ×4 at 0.9743 0.0085 0.7410; neighbours 1 Te at 1.84 Å
F ×4 at 0.0322 0.9716 0.8912; neighbours 1 Te at 1.84 Å
F ×4 at 0.3020 0.0398 0.9322; neighbours 1 Te at 1.83 Å
F ×4 at 0.2444 0.0768 0.7817; neighbours 1 Te at 1.84 Å
F ×4 at 0.0629 0.1228 0.8479; neighbours 1 Te at 1.85 Å
F ×4 at 0.5650 0.8170 0.9320; neighbours 1 Te at 1.84 Å
F ×4 at 0.7101 0.7534 0.8473; neighbours 1 Te at 1.84 Å
F ×4 at 0.7216 0.9049 0.7890; neighbours 1 Te at 1.84 Å
F ×4 at 0.5745 0.9704 0.8729; neighbours 1 Te at 1.84 Å
F ×4 at 0.8158 0.8820 0.9398; neighbours 1 Te at 1.84 Å
Volume 601.6 Å³ per formula unit, formation energy -61.99 eV per formula unit

GeClF
Space group C2/m (No. 12), 12 atoms in the conventional cell
Cell: a = 5.672 Å, b = 5.911 Å, c = 7.239 Å, β = 91.45 °
Ge ×4 at 0.8803 0.0000 0.1976; neighbours 2 F at 2.00 Å, 1 Cl at 2.30 Å
Cl ×4 at 0.7495 0.5000 0.3363; neighbours 1 Ge at 2.30 Å
F ×4 at 0.0000 0.7954 0.0000; neighbours 2 Ge at 2.00 Å
Volume 60.7 Å³ per formula unit, formation energy -4.54 eV per formula unit

IrCl4F6
Space group P2_1/c (No. 14), 22 atoms in the conventional cell
Cell: a = 4.971 Å, b = 11.385 Å, c = 7.576 Å, β = 97.53 °
Ir ×2 at 0.0000 0.0000 0.0000; neighbours 6 F at 1.84 Å
Cl ×4 at 0.1976 0.8560 0.5497; neighbours 1 Cl at 1.98 Å
Cl ×4 at 0.5070 0.8498 0.4096; neighbours 1 Cl at 1.98 Å
F ×4 at 0.1783 0.0788 0.1937; neighbours 1 Ir at 1.84 Å
F ×4 at 0.8879 0.8876 0.1497; neighbours 1 Ir at 1.84 Å
F ×4 at 0.6934 0.0867 0.0194; neighbours 1 Ir at 1.84 Å
Volume 212.6 Å³ per formula unit, formation energy -9.72 eV per formula unit

KWNClF5
Space group P2_1/c (No. 14), 36 atoms in the conventional cell
Cell: a = 11.297 Å, b = 7.552 Å, c = 7.605 Å, β = 100.24 °
K ×4 at 0.4014 0.4290 0.7372; neighbours 10 F at 2.62–3.28 Å
W ×4 at 0.2637 0.5179 0.1547; neighbours 1 N at 1.74 Å, 5 F at 1.88–2.00 Å
N ×4 at 0.1356 0.8881 0.7142; neighbours 1 Cl at 1.62 Å, 1 W at 1.74 Å
Cl ×4 at 0.0123 0.6800 0.2717; neighbours 1 N at 1.62 Å
F ×4 at 0.2230 0.9504 0.4059; neighbours 1 W at 1.88 Å, 1 K at 2.73 Å
F ×4 at 0.3463 0.0366 0.8894; neighbours 1 W at 1.91 Å, 3 K at 2.62–3.28 Å
F ×4 at 0.7965 0.7830 0.3625; neighbours 1 W at 1.90 Å, 1 K at 2.74 Å
F ×4 at 0.3628 0.7233 0.1690; neighbours 1 W at 1.90 Å, 2 K at 2.70–2.87 Å
F ×4 at 0.5920 0.8973 0.4102; neighbours 1 W at 2.00 Å, 3 K at 2.66–2.71 Å
Volume 159.6 Å³ per formula unit, formation energy -19.32 eV per formula unit

K3ReClF6
Space group P4/mbm (No. 127), 22 atoms in the conventional cell
Cell: a = 8.131 Å, c = 5.945 Å
K ×4 at 0.6798 0.1798 0.5000; neighbours 8 F at 2.82–2.97 Å, 2 Cl at 2.99 Å
K ×2 at 0.5000 0.5000 0.0000; neighbours 2 Cl at 2.97 Å, 4 F at 3.02 Å
Re ×2 at 0.5000 0.0000 0.0000; neighbours 6 F at 1.95 Å
Cl ×2 at 0.5000 0.5000 0.5000; neighbours 6 K at 2.97 Å
F ×8 at 0.8854 0.3854 0.2431; neighbours 1 Re at 1.96 Å, 3 K at 2.82–2.89 Å
F ×4 at 0.1698 0.3302 0.0000; neighbours 1 Re at 1.95 Å, 4 K at 2.97–3.02 Å
Volume 196.5 Å³ per formula unit, formation energy -28.34 eV per formula unit

KSbClF3
Space group Pbca (No. 61), 48 atoms in the conventional cell
Cell: a = 7.932 Å, b = 7.969 Å, c = 14.544 Å
K ×8 at 0.1800 0.1962 0.0590; neighbours 5 F at 2.65–2.81 Å, 3 Cl at 3.24–3.26 Å
Sb ×8 at 0.1273 0.0051 0.3234; neighbours 3 F at 1.94 Å
Cl ×8 at 0.5154 0.3696 0.1426; neighbours 3 K at 3.24–3.26 Å
F ×8 at 0.3902 0.2662 0.3505; neighbours 1 Sb at 1.95 Å, 1 K at 2.71 Å
F ×8 at 0.1145 0.4973 0.1524; neighbours 1 Sb at 1.95 Å, 2 K at 2.65–2.81 Å
F ×8 at 0.6608 0.0326 0.0453; neighbours 1 Sb at 1.94 Å, 2 K at 2.65–2.69 Å
Volume 114.9 Å³ per formula unit, formation energy -14.43 eV per formula unit

## Crystal structures of MgFe2Cl2O2 (±7 meV/atom)

a) Pmm2, 119.0 Å³ per formula unit, relative energy 6 meV/atom
   Mg: 2 O at 2.05 Å, 2 Cl at 2.31 Å
   Fe: 2 O at 2.04 Å, 2 Cl at 2.31 Å
   Fe: 4 O at 1.99 Å
   Cl: 2 Fe at 2.31 Å
   Cl: 2 Mg at 2.31 Å
   O: 2 Fe at 2.00 Å, 2 Mg at 2.05 Å
   O: 4 Fe at 1.99–2.04 Å

b) P-4m2, 145.9 Å³ per formula unit, relative energy 81 meV/atom
   Mg: 4 Cl at 2.35 Å
   Fe: 4 O at 1.99 Å
   Fe: 4 O at 1.99 Å
   Cl: 2 Mg at 2.35 Å
   O: 4 Fe at 1.99 Å

c) Pmm2, 108.9 Å³ per formula unit, relative energy 0 meV/atom
   Mg: 1 O at 1.93 Å, 5 Cl at 2.39–2.66 Å
   Fe: 4 O at 1.96–2.03 Å
   Fe: 4 O at 1.94–2.54 Å, 2 Cl at 2.50 Å
   Cl: 4 Mg at 2.66 Å
   Cl: 1 Mg at 2.39 Å, 2 Fe at 2.50 Å
   O: 4 Fe at 1.94–2.03 Å
   O: 1 Mg at 1.93 Å, 4 Fe at 1.96–2.54 Å

## Mixtures of solids and their lowest-energy products at 0 K

2 FeCl3 + 3 Mg → 2 Fe + 3 MgCl2
Formation energies (kJ/mol): FeCl3 -409.3; Mg 0.0; Fe 0.0; MgCl2 -643.6.
ΔE = 2×(0.0) + 3×(-643.6) − 2×(-409.3) − 3×(0.0) ≈ -1112 ± 20 kJ/mol

Lu2Te3 + Sn: no products of lower energy found

3 FeCl3 + Bi → BiCl3 + 3 FeCl2
Formation energies (kJ/mol): FeCl3 −409.3; Bi 0.0; BiCl3 −388.3; FeCl2 −345.4.
ΔE = 1×(−388.3) + 3×(−345.4) − 3×(−409.3) − 1×(0.0) ≈ −197 ± 20 kJ/mol

SiO2 + Tl2O3: no products of lower energy found

H2S + 2 Tl → H2 + Tl2S
Formation energies (kJ/mol): H2S −55; Tl 0; H2 0; Tl2S −84.
ΔE = 1×(0) + 1×(−84) − 1×(−55) − 2×(0) = −29 ± 30 kJ/mol

RbBr + Pb: no products of lower energy found

KI + HfI4: no products of lower energy found

Tm2O3 + W: no products of lower energy found

Rh2S3 + Ir: no products of lower energy found

OsTe2 + Al2Te3: no products of lower energy found

Zn3N2 + 2 Ga → 3 Zn + 2 GaN
Formation energies (kJ/mol): Zn3N2 −23; Ga 0; Zn 0; GaN −132.
ΔE = 3×(0) + 2×(−132) − 1×(−23) − 2×(0) = −241 ± 60 kJ/mol

IrBr3 + TcBr4: no products of lower energy found

## Median bond lengths in relaxed crystals

| bond | neighbours | average length, median (Å) | average length, middle 80% (Å) | crystals | example |
| --- | --- | --- | --- | --- | --- |
| Fe–Cl | 6 | 2.47 | 2.38–2.49 | 30 | K3NaFeCl6 |
| Ru–Cl | 6 | 2.36 | 2.32–2.38 | 7 | RuH32C8N4Cl7 |
| Os–Cl | 6 | 2.33 | 2.27–2.34 | 9 | OsN2Cl6 |

## Mixtures of solids and their lowest-energy products at 0 K

FeCl3 + MgCl2: no products of lower energy found
DyBr3 + Cu: no products of lower energy found

## Crystal structures of Fe2Cl6O5

A) P1, 284.9 Å³ per formula unit, relative energy 0 meV/atom
   Fe: 1 to 4 Cl at 2.07–2.87 Å, 0 to 4 O at 1.58–1.81 Å
   Cl: 0 to 2 Fe at 2.07–2.87 Å, 0 to 1 O at 1.50–1.72 Å
   O: 0 to 1 Cl at 1.50–1.72 Å, 0 to 1 O at 1.21–1.37 Å, 0 to 1 Fe at 1.58–1.81 Å

B) Pca2_1, 285.5 Å³ per formula unit, relative energy 76 meV/atom
   Fe: 2 to 4 Cl at 2.11–2.21 Å, 0 to 3 O at 1.57–1.68 Å
   Cl: 1 Fe at 2.11–2.21 Å
   O: 0 to 1 O at 1.21 Å, 0 to 1 Fe at 1.57–1.68 Å

## Crystal structures of Li2FeCl4

a) P1, 134.2 Å³ per formula unit, relative energy 25 meV/atom
   Li: 4 to 6 Cl at 2.24–2.81 Å
   Fe: 6 Cl at 2.41–2.60 Å
   Cl: 1 to 5 Li at 2.24–2.81 Å, 0 to 3 Fe at 2.41–2.60 Å
b) Imma, 136.0 Å³ per formula unit, relative energy 0 meV/atom
   Li: 4 to 6 Cl at 2.33–2.54 Å
   Fe: 6 Cl at 2.42–2.51 Å
   Cl: 2 to 3 Li at 2.33–2.54 Å, 1 to 2 Fe at 2.42–2.51 Å
c) P1, 136.7 Å³ per formula unit, relative energy 21 meV/atom
   Li: 4 to 6 Cl at 2.24–2.89 Å
   Fe: 6 Cl at 2.33–2.64 Å
   Cl: 0 to 3 Fe at 2.33–2.64 Å, 0 to 4 Li at 2.24–2.89 Å

## Mixtures of solids and their lowest-energy products at 0 K

4 FeCl3 + 6 Ni -> 3 FeCl2 + 3 NiCl2 + FeNi3
Formation energies (eV): FeCl3 −4.2418; Ni 0.0000; FeCl2 −3.5794; NiCl2 −3.2381; FeNi3 −0.3924.
ΔE = 3×(−3.5794) + 3×(−3.2381) + 1×(−0.3924) − 4×(−4.2418) − 6×(0.0000) ≈ −3.88 ± 0.4 eV

OsTe2 + IrTe2: no products of lower energy found

PtO2 + 4 CoO -> Co3O4 + CoPtO2
Formation energies (eV): PtO2 −1.716; CoO −2.409; Co3O4 −9.608; CoPtO2 −4.093.
ΔE = 1×(−9.608) + 1×(−4.093) − 1×(−1.716) − 4×(−2.409) ≈ −2.35 ± 0.18 eV

NiI2 + DyI3: no products of lower energy found

HgS + B2S3: no products of lower energy found

Sm2Se3 + Ru: no products of lower energy found

Pm2O3 + HfO2: no products of lower energy found

CoF3 + ZnF2: no products of lower energy found

3 TiSe2 + 6 Mn -> 4 MnSe + TiMn2 + 2 TiSe
Formation energies (eV): TiSe2 −3.686; Mn 0.000; MnSe −1.915; TiMn2 −0.708; TiSe −2.611.
ΔE = 4×(−1.915) + 1×(−0.708) + 2×(−2.611) − 3×(−3.686) − 6×(0.000) ≈ −2.53 ± 0.6 eV

12 K2O + 35 Cd -> 2 K3Cd16 + 3 K6CdO4
Formation energies (eV): K2O −3.63; Cd 0.00; K3Cd16 −1.53; K6CdO4 −14.40.
ΔE = 2×(−1.53) + 3×(−14.40) − 12×(−3.63) − 35×(0.00) = −2.70 ± 0.8 eV

2 FeCl3 + 3 Pb ⟶ 2 Fe + 3 PbCl2   -62 ± 5 kcal/mol
PaCl5 + TcCl4: no products of lower energy found
5 TcBr4 + 4 Pa ⟶ 5 Tc + 4 PaBr5   -606 ± 13 kcal/mol
BF3 + LuF3: no products of lower energy found